# Crystal structures of NiH12Br2O14 (calculated, from a machine-learned potential, ±19 kJ/mol)

1) P1, 327.0 Å³ per formula unit, relative energy 355.6 kJ/mol
   Ni: 6 O at 1.76–1.97 Å
   H: 1 O at 0.97–1.02 Å
   Br: 2 O at 1.69–1.78 Å
   O: 0 to 1 Br at 1.69–1.78 Å, 0 to 3 H at 0.97–1.02 Å, 0 to 1 Ni at 1.76–1.97 Å, 0 to 1 O at 1.27–1.36 Å

2) P-3, 266.7 Å³ per formula unit, relative energy 0.0 kJ/mol
   Ni: 6 O at 2.06 Å
   H: 1 O at 0.97 Å
   Br: 4 O at 1.61 Å
   O: 0 to 1 Br at 1.61 Å, 0 to 2 H at 0.97 Å, 0 to 1 Ni at 2.06 Å